## Crystal structures (calculated, ±0.07 eV/atom)

### Pu3Zr
Space group P6_3/mmc (No. 194), 8 atoms in the conventional cell
Cell: a = 6.572 Å, c = 5.380 Å
Pu ×6 at 0.3374 0.1687 0.7500; neighbours 12 Pu at 3.25–4.63 Å, 4 Zr at 3.28 Å
Zr ×2 at 0.6667 0.3333 0.2500; neighbours 12 Pu at 3.28 Å
Volume 100.6 Å³ per formula unit, formation energy 0.074 eV/atom

### Zn2WSbO6
Space group P1 (No. 1), 10 atoms in the conventional cell
Cell: a = 5.060 Å, b = 5.436 Å, c = 6.021 Å, α = 94.98 °, β = 100.35 °, γ = 106.60 °
Zn ×1 at 0.6176 0.3671 0.9399; neighbours 5 O at 1.94–2.31 Å
Zn ×1 at 0.7540 0.9943 0.4482; neighbours 3 O at 1.85–2.00 Å
Sb ×1 at 0.2472 0.6288 0.5281; neighbours 2 O at 1.95–1.98 Å
W ×1 at 0.9285 0.9527 0.9512; neighbours 6 O at 1.76–2.20 Å
O ×1 at 0.7914 0.1055 0.1706; neighbours 1 W at 1.84 Å, 2 Zn at 1.85–2.31 Å
O ×1 at 0.0008 0.8202 0.6285; neighbours 1 Sb at 1.98 Å, 1 Zn at 2.00 Å, 1 W at 2.14 Å
O ×1 at 0.9625 0.6729 0.0801; neighbours 1 W at 1.80 Å, 1 Zn at 2.02 Å
O ×1 at 0.2770 0.1646 0.0234; neighbours 1 W at 1.76 Å, 1 Zn at 1.94 Å
O ×1 at 0.5135 0.6616 0.8145; neighbours 1 Sb at 1.95 Å, 1 Zn at 1.99 Å, 1 W at 2.20 Å
O ×1 at 0.7492 0.1474 0.7408; neighbours 2 Zn at 1.89–1.95 Å, 1 W at 1.98 Å
Volume 154.4 Å³ per formula unit, formation energy −1.623 eV/atom

### Mn12O7F17
Space group P1 (No. 1), 36 atoms in the conventional cell
Cell: a = 4.745 Å, b = 5.665 Å, c = 15.524 Å, α = 91.36 °, β = 90.65 °, γ = 92.64 °
Mn ×1 at 0.0187 0.8486 0.5810; neighbours 2 O at 1.79–1.91 Å, 4 F at 2.00–2.11 Å
Mn ×1 at 0.0682 0.1534 0.7555; neighbours 2 O at 1.83–1.88 Å, 4 F at 1.99–2.20 Å
Mn ×1 at 0.0134 0.8324 0.9189; neighbours 4 F at 2.06–2.21 Å, 2 O at 2.11–2.25 Å
Mn ×1 at 0.0342 0.8055 0.2433; neighbours 3 F at 2.02–2.13 Å, 2 O at 2.07–2.15 Å
Mn ×1 at 0.9716 0.1971 0.4226; neighbours 5 F at 2.07–2.26 Å, 1 O at 2.15 Å
Mn ×1 at 0.0236 0.1471 0.0917; neighbours 1 O at 1.80 Å, 5 F at 1.96–2.06 Å
Mn ×1 at 0.4428 0.6943 0.4227; neighbours 5 F at 2.00–2.29 Å, 1 O at 2.04 Å
Mn ×1 at 0.5158 0.6310 0.0784; neighbours 2 O at 1.86–1.88 Å, 4 F at 1.96–2.12 Å
Mn ×1 at 0.5297 0.6485 0.7481; neighbours 5 F at 2.02–2.15 Å, 1 O at 2.09 Å
Mn ×1 at 0.5191 0.3469 0.9146; neighbours 2 O at 1.86–1.91 Å, 4 F at 1.98–2.19 Å
Mn ×1 at 0.4279 0.3540 0.5824; neighbours 3 O at 1.81–2.05 Å, 2 F at 1.98–2.08 Å
Mn ×1 at 0.4669 0.3529 0.2431; neighbours 2 O at 1.86–1.89 Å, 4 F at 1.92–2.17 Å
O ×1 at 0.2700 0.1276 0.8594; neighbours 3 Mn at 1.86–2.25 Å
O ×1 at 0.2217 0.1103 0.5324; neighbours 3 Mn at 1.81–2.15 Å
O ×1 at 0.2262 0.1177 0.1890; neighbours 3 Mn at 1.80–2.15 Å
O ×1 at 0.3030 0.3541 0.6953; neighbours 3 Mn at 1.83–2.09 Å
O ×1 at 0.2121 0.6221 0.5296; neighbours 3 Mn at 1.79–2.05 Å
O ×1 at 0.3057 0.5871 0.1795; neighbours 3 Mn at 1.86–2.07 Å
O ×1 at 0.7146 0.6009 0.9764; neighbours 3 Mn at 1.86–2.11 Å
F ×1 at 0.2386 0.8550 0.6974; neighbours 3 Mn at 2.02–2.10 Å
F ×1 at 0.1919 0.9238 0.3587; neighbours 3 Mn at 2.02–2.14 Å
F ×1 at 0.2444 0.8814 0.0347; neighbours 3 Mn at 2.06–2.10 Å
F ×1 at 0.2920 0.6106 0.8613; neighbours 3 Mn at 2.06–2.11 Å
F ×1 at 0.2122 0.4285 0.3494; neighbours 3 Mn at 2.07–2.12 Å
F ×1 at 0.2820 0.3633 0.0225; neighbours 3 Mn at 2.01–2.03 Å
F ×1 at 0.7702 0.3946 0.8148; neighbours 3 Mn at 1.98–2.20 Å
F ×1 at 0.7291 0.6061 0.6276; neighbours 3 Mn at 2.05–2.12 Å
F ×1 at 0.6491 0.3879 0.4757; neighbours 3 Mn at 1.98–2.20 Å
F ×1 at 0.7615 0.3754 0.1372; neighbours 3 Mn at 1.96–2.17 Å
F ×1 at 0.6986 0.6117 0.3026; neighbours 3 Mn at 1.99–2.29 Å
F ×1 at 0.8037 0.9090 0.8050; neighbours 3 Mn at 2.00–2.09 Å
F ×1 at 0.7523 0.9049 0.4744; neighbours 3 Mn at 2.00–2.11 Å
F ×1 at 0.8210 0.0876 0.6522; neighbours 2 Mn at 1.99 Å
F ×1 at 0.7936 0.1182 0.9855; neighbours 3 Mn at 1.97–2.21 Å
F ×1 at 0.7730 0.8700 0.1346; neighbours 3 Mn at 1.96–2.13 Å
F ×1 at 0.7014 0.1409 0.3026; neighbours 2 Mn at 1.92–2.26 Å
Volume 416.6 Å³ per formula unit, formation energy −2.548 eV/atom

### LiC
Space group Immm (No. 71), 8 atoms in the conventional cell
Cell: a = 3.596 Å, b = 4.817 Å, c = 5.355 Å
Li ×4 at 0.5000 0.5000 0.2378; neighbours 6 C at 2.19–2.37 Å, 6 Li at 2.55–3.01 Å
C ×4 at 0.5000 0.8699 0.0000; neighbours 1 C at 1.25 Å, 6 Li at 2.19–2.37 Å
Volume 23.2 Å³ per formula unit, formation energy −0.125 eV/atom

### VCu3Te4
Space group P-43m (No. 215), 8 atoms in the conventional cell
Cell: a = 5.837 Å
V ×1 at 0.5000 0.5000 0.5000; neighbours 4 Te at 2.58 Å, 6 Cu at 2.92 Å
Cu ×3 at 0.5000 0.5000 0.0000; neighbours 4 Te at 2.55 Å, 2 V at 2.92 Å
Te ×4 at 0.2446 0.2446 0.7554; neighbours 3 Cu at 2.55 Å, 1 V at 2.58 Å
Volume 198.9 Å³ per formula unit, formation energy −0.312 eV/atom

### Si
Space group P1 (No. 1), 100 atoms in the conventional cell
Cell: a = 12.298 Å, b = 12.779 Å, c = 12.786 Å, α = 78.32 °, β = 81.61 °, γ = 80.97 °
Si: neighbours 3 to 5 Si at 2.26–2.65 Å
Volume 19.3 Å³ per formula unit, formation energy 0.345 eV/atom

### KNaMo2O6
Space group P4/mmm (No. 123), 10 atoms in the conventional cell
Cell: a = 3.879 Å, c = 7.754 Å
K ×1 at 0.5000 0.5000 0.5000; neighbours 12 O at 2.74–2.77 Å
Na ×1 at 0.5000 0.5000 0.0000; neighbours 12 O at 2.72–2.74 Å
Mo ×2 at 0.0000 0.0000 0.2476; neighbours 6 O at 1.92–1.96 Å
O ×4 at 0.5000 0.0000 0.2453; neighbours 2 Mo at 1.94 Å, 2 Na at 2.72 Å, 2 K at 2.77 Å
O ×1 at 0.0000 0.0000 0.5000; neighbours 2 Mo at 1.96 Å, 4 K at 2.74 Å
O ×1 at 0.0000 0.0000 0.0000; neighbours 2 Mo at 1.92 Å, 4 Na at 2.74 Å
Volume 116.7 Å³ per formula unit, formation energy −2.143 eV/atom

### CsCu5S3
Space group P-42_1c (No. 114), 72 atoms in the conventional cell
Cell: a = 12.977 Å, c = 7.814 Å
Cs ×8 at 0.1148 0.6106 0.6254; neighbours 8 S at 3.43–3.62 Å
Cu ×8 at 0.0083 0.8851 0.6019; neighbours 3 S at 2.28–2.40 Å
Cu ×8 at 0.4010 0.5210 0.6351; neighbours 3 S at 2.31–2.39 Å
Cu ×8 at 0.1449 0.2798 0.6378; neighbours 3 S at 2.30–2.43 Å
Cu ×8 at 0.3850 0.7214 0.5323; neighbours 3 S at 2.21–2.85 Å
Cu ×8 at 0.2160 0.8929 0.6880; neighbours 3 S at 2.23–2.85 Å
S ×8 at 0.3822 0.8833 0.6183; neighbours 4 Cu at 2.21–2.43 Å, 4 Cs at 3.52–3.62 Å
S ×8 at 0.4126 0.3395 0.6316; neighbours 6 Cu at 2.24–2.85 Å, 2 Cs at 3.54 Å
S ×8 at 0.1665 0.1042 0.6286; neighbours 5 Cu at 2.28–2.85 Å, 2 Cs at 3.43–3.51 Å
Volume 164.5 Å³ per formula unit, formation energy −0.538 eV/atom